Crystal structure (calculated, from a machine-learned potential, ±0.05 eV/atom)

LiTa2Re
Space group Fm-3m (No. 225), 16 atoms in the conventional cell
Cell: a = 6.323 Å
Li ×4 at 0.0000 0.0000 0.0000; neighbours 8 Ta at 2.74 Å, 6 Re at 3.16 Å
Ta ×8 at 0.2500 0.2500 0.2500; neighbours 4 Re at 2.74 Å, 4 Li at 2.74 Å, 6 Ta at 3.16 Å
Re ×4 at 0.5000 0.0000 0.0000; neighbours 8 Ta at 2.74 Å, 6 Li at 3.16 Å
Volume 63.2 Å³ per formula unit, formation energy 0.038 eV/atom

---

Crystal structures (±5 kJ/mol per atom)

### Sr2Rh2In3
Space group C2/m (No. 12), 14 atoms in the conventional cell
Cell: a = 10.947 Å, b = 4.240 Å, c = 7.906 Å, β = 115.57 °
Sr ×4 at 0.6439 0.5000 0.2756; neighbours 4 Rh at 3.04–3.48 Å, 8 In at 3.37–3.55 Å, 5 Sr at 3.92–4.24 Å
In ×2 at 0.0000 0.5000 0.5000; neighbours 4 Rh at 2.67 Å, 2 In at 3.17 Å, 6 Sr at 3.52–3.54 Å
In ×4 at 0.3579 0.0000 0.0561; neighbours 3 Rh at 2.79–2.83 Å, 3 In at 3.01–3.17 Å, 5 Sr at 3.37–3.55 Å
Rh ×4 at 0.1279 0.0000 0.7059; neighbours 5 In at 2.67–2.83 Å, 4 Sr at 3.04–3.48 Å, 1 Rh at 3.25 Å
Volume 165.5 Å³ per formula unit, formation energy −357 kJ/mol

---

### Pb4CN4
Space group Pnma (No. 62), 36 atoms in the conventional cell
Cell: a = 12.688 Å, b = 3.474 Å, c = 15.436 Å
Pb ×4 at 0.0810 0.7500 0.9266; neighbours 3 N at 2.34 Å
Pb ×4 at 0.1738 0.7500 0.4819; neighbours 5 N at 2.25–2.74 Å
Pb ×4 at 0.2602 0.7500 0.7771; neighbours 5 N at 2.29–2.70 Å
Pb ×4 at 0.4938 0.7500 0.1773; neighbours 3 N at 2.33–2.39 Å
C ×4 at 0.1424 0.7500 0.1251; neighbours 2 N at 1.23 Å
N ×4 at 0.1071 0.7500 0.1990; neighbours 1 C at 1.23 Å, 3 Pb at 2.39–2.70 Å
N ×4 at 0.1834 0.7500 0.0529; neighbours 1 C at 1.23 Å, 3 Pb at 2.34–2.74 Å
N ×4 at 0.3061 0.7500 0.3851; neighbours 5 Pb at 2.25–2.55 Å
N ×4 at 0.3991 0.7500 0.8718; neighbours 5 Pb at 2.29–2.60 Å
Volume 170.1 Å³ per formula unit, formation energy 437 kJ/mol

---

### MgNb3SiO10
Space group P1 (No. 1), 15 atoms in the conventional cell
Cell: a = 4.976 Å, b = 5.365 Å, c = 6.686 Å, α = 78.47 °, β = 68.24 °, γ = 87.79 °
Mg ×1 at 0.7004 0.3345 0.0761; neighbours 6 O at 1.94–2.16 Å
Nb ×1 at 0.3972 0.2892 0.7083; neighbours 6 O at 1.85–2.18 Å
Nb ×1 at 0.8962 0.7806 0.7266; neighbours 6 O at 1.90–2.22 Å
Nb ×1 at 0.1098 0.2117 0.3000; neighbours 6 O at 1.78–2.15 Å
Si ×1 at 0.6210 0.7382 0.3132; neighbours 5 O at 1.70–1.86 Å
O ×1 at 0.7172 0.4001 0.3763; neighbours 1 Si at 1.86 Å, 2 Nb at 2.10–2.18 Å, 1 Mg at 2.14 Å
O ×1 at 0.3231 0.4990 0.2179; neighbours 1 Nb at 1.78 Å, 1 Mg at 2.02 Å
O ×1 at 0.5591 0.9801 0.7664; neighbours 2 Nb at 1.85–1.92 Å
O ×1 at 0.1111 0.1329 0.6023; neighbours 3 Nb at 1.98–2.08 Å
O ×1 at 0.6746 0.4633 0.7833; neighbours 2 Nb at 1.96 Å, 1 Mg at 1.99 Å
O ×1 at 0.3131 0.6502 0.5619; neighbours 1 Si at 1.79 Å, 2 Nb at 2.09–2.12 Å
O ×1 at 0.8390 0.7255 0.0296; neighbours 1 Si at 1.82 Å, 1 Nb at 1.90 Å, 1 Mg at 2.16 Å
O ×1 at 0.1014 0.2392 0.9990; neighbours 2 Nb at 1.93–2.00 Å, 1 Mg at 1.94 Å
O ×1 at 0.4716 0.0088 0.2235; neighbours 1 Si at 1.71 Å, 1 Mg at 1.99 Å, 1 Nb at 2.02 Å
O ×1 at 0.8597 0.8591 0.3990; neighbours 1 Si at 1.70 Å, 2 Nb at 2.15–2.22 Å
Volume 162.3 Å³ per formula unit, formation energy −3986 kJ/mol

---

### SiO
Space group P6_422 (No. 181), 12 atoms in the conventional cell
Cell: a = 4.425 Å, c = 9.537 Å
Si ×6 at 0.5000 0.5000 0.4402; neighbours 2 O at 1.64 Å, 2 Si at 2.49 Å
O ×6 at 0.8338 0.6676 0.0000; neighbours 2 Si at 1.64 Å
Volume 27.0 Å³ per formula unit, formation energy −374 kJ/mol

---

### LiBaBiZrO6
Space group F-43m (No. 216), 40 atoms in the conventional cell
Cell: a = 8.255 Å
Ba ×4 at 0.0000 0.0000 0.0000; neighbours 12 O at 2.92 Å
Li ×4 at 0.5000 0.5000 0.5000
Zr ×4 at 0.7500 0.7500 0.2500; neighbours 6 O at 2.07 Å
Bi ×4 at 0.7500 0.2500 0.2500; neighbours 6 O at 2.06 Å
O ×24 at 0.4997 0.7500 0.2500; neighbours 1 Bi at 2.06 Å, 1 Zr at 2.07 Å, 2 Ba at 2.92 Å
Volume 140.7 Å³ per formula unit, formation energy −2296 kJ/mol

---

### Al5BO9
Space group Cmc2_1 (No. 36), 60 atoms in the conventional cell
Cell: a = 5.660 Å, b = 14.946 Å, c = 7.673 Å
Al ×8 at 0.2481 0.3841 0.5006; neighbours 6 O at 1.84–1.94 Å
Al ×4 at 0.5000 0.2031 0.6667; neighbours 4 O at 1.72–1.77 Å
Al ×4 at 0.0000 0.4437 0.8165; neighbours 5 O at 1.75–2.21 Å
Al ×4 at 0.0000 0.2553 0.8153; neighbours 5 O at 1.76–2.14 Å
B ×4 at 0.0000 0.0154 0.2785; neighbours 3 O at 1.35–1.38 Å
O ×4 at 0.5000 0.3089 0.5649; neighbours 4 Al at 1.76–2.14 Å
O ×4 at 0.0000 0.0463 0.9078; neighbours 1 B at 1.35 Å, 2 Al at 1.90 Å
O ×4 at 0.5000 0.0455 0.9281; neighbours 3 Al at 1.75–1.84 Å
O ×4 at 0.0000 0.3303 0.6316; neighbours 4 Al at 1.80–2.21 Å
O ×8 at 0.7108 0.4522 0.7140; neighbours 1 B at 1.38 Å, 2 Al at 1.82–1.94 Å
O ×4 at 0.0000 0.3519 0.9627; neighbours 3 Al at 1.77–1.83 Å
O ×8 at 0.2429 0.3101 0.3000; neighbours 3 Al at 1.72–1.90 Å
Volume 162.3 Å³ per formula unit, formation energy −4873 kJ/mol

---

### C3H3Cl6F3O5SSb2
Space group P-1 (No. 2), 46 atoms in the conventional cell
Cell: a = 6.672 Å, b = 9.459 Å, c = 13.592 Å, α = 90.03 °, β = 90.05 °, γ = 104.72 °
Sb ×2 at 0.3500 0.7212 0.8671; neighbours 3 O at 1.94–2.19 Å, 3 Cl at 2.29 Å
Sb ×2 at 0.6497 0.2786 0.3675; neighbours 3 O at 1.94–2.19 Å, 3 Cl at 2.29 Å
H ×2 at 0.7032 0.4006 0.7484; neighbours 1 C at 1.08 Å
H ×2 at 0.9771 0.3878 0.7485; neighbours 1 C at 1.08 Å
H ×2 at 0.1713 0.3277 0.2505; neighbours 1 C at 1.08 Å
C ×2 at 0.0723 0.0746 0.7500; neighbours 3 F at 1.32 Å, 1 S at 1.83 Å
C ×2 at 0.8667 0.4538 0.7487; neighbours 2 H at 1.08 Å, 1 C at 1.32 Å
C ×2 at 0.9284 0.5984 0.7493; neighbours 1 H at 1.08 Å, 1 C at 1.32 Å, 1 O at 1.40 Å
S ×2 at 0.3237 0.0291 0.7500; neighbours 3 O at 1.41–1.47 Å, 1 C at 1.83 Å
Cl ×2 at 0.3664 0.4827 0.8851; neighbours 1 Sb at 2.30 Å
Cl ×2 at 0.6333 0.5171 0.3856; neighbours 1 Sb at 2.30 Å
Cl ×2 at 0.6162 0.8324 0.9696; neighbours 1 Sb at 2.29 Å
Cl ×2 at 0.3831 0.1673 0.4694; neighbours 1 Sb at 2.29 Å
Cl ×2 at 0.0814 0.7077 0.9746; neighbours 1 Sb at 2.29 Å
Cl ×2 at 0.9177 0.2920 0.4755; neighbours 1 Sb at 2.29 Å
O ×2 at 0.5207 0.7614 0.7500; neighbours 2 Sb at 1.94 Å
O ×2 at 0.1401 0.6696 0.7496; neighbours 1 C at 1.40 Å, 2 Sb at 2.10 Å
O ×2 at 0.3095 0.9401 0.8399; neighbours 1 S at 1.47 Å, 1 Sb at 2.19 Å
O ×2 at 0.6906 0.0599 0.3400; neighbours 1 S at 1.47 Å, 1 Sb at 2.19 Å
O ×2 at 0.4800 0.1618 0.7501; neighbours 1 S at 1.41 Å
F ×2 at 0.0581 0.1520 0.8294; neighbours 1 C at 1.32 Å
F ×2 at 0.9421 0.8480 0.3294; neighbours 1 C at 1.32 Å
F ×2 at 0.9215 0.9534 0.7499; neighbours 1 C at 1.32 Å
Volume 414.8 Å³ per formula unit, formation energy −2146 kJ/mol

---

### CaMg14Mo
Space group Amm2 (No. 38), 32 atoms in the conventional cell
Cell: a = 10.229 Å, b = 6.398 Å, c = 11.104 Å
Ca ×2 at 0.5000 0.5000 0.6737; neighbours 10 Mg at 3.18–3.23 Å, 2 Mo at 3.20 Å
Mg ×2 at 0.0000 0.5000 0.6637; neighbours 12 Mg at 3.09–3.25 Å
Mg ×2 at 0.0000 0.0000 0.6669; neighbours 12 Mg at 3.15–3.26 Å
Mg ×4 at 0.5000 0.7554 0.4240; neighbours 2 Mo at 3.04–3.37 Å, 8 Mg at 3.08–3.27 Å, 2 Ca at 3.19–3.22 Å
Mg ×4 at 0.0000 0.7445 0.4170; neighbours 12 Mg at 3.07–3.34 Å
Mg ×8 at 0.2540 0.7619 0.5841; neighbours 10 Mg at 3.05–3.35 Å, 1 Mo at 3.05 Å, 1 Ca at 3.18 Å
Mg ×4 at 0.2378 0.0000 0.3358; neighbours 11 Mg at 3.07–3.26 Å, 1 Ca at 3.23 Å
Mg ×4 at 0.2697 0.5000 0.3238; neighbours 1 Mo at 2.99 Å, 11 Mg at 3.07–3.34 Å
Mo ×2 at 0.5000 0.0000 0.6583; neighbours 10 Mg at 2.99–3.37 Å, 2 Ca at 3.20 Å
Volume 363.3 Å³ per formula unit, formation energy 220 kJ/mol